# Lowest-energy products of mixtures of solids, 0 K (calculated)

Tm2Se3 + 3 Ba -> 2 Tm + 3 BaSe
Formation energies (kJ/mol): Tm2Se3 -1029; Ba 0; Tm 0; BaSe -462.
ΔE = 2×(0) + 3×(-462) − 1×(-1029) − 3×(0) = -357 ± 30 kJ/mol

Pr2Te3 + RuTe2: no products of lower energy found

WS2 + Li2S: no products of lower energy found

AcN + BN: no products of lower energy found

CaBr2 + Ta: no products of lower energy found

4 KF + Ce -> 3 K + KCeF4
Formation energies (kJ/mol): KF -568; Ce 0; K 0; KCeF4 -2305.
ΔE = 3×(0) + 1×(-2305) − 4×(-568) − 1×(0) = -33 ± 17 kJ/mol

NiO + CeO2: no products of lower energy found

PdF2 + NdF3: no products of lower energy found

---

Tm2Se3 + USe3: no products of lower energy found
Ho2S3 + Cr: no products of lower energy found
3 YbCl3 + Gd ⟶ GdCl3 + 3 YbCl2   -128 ± 6 kcal/mol
4 GeS + 4 PuS2 ⟶ Ge + 3 GeS2 + 2 Pu2S3   -38 ± 40 kcal/mol

---

# Polymorphs of Tm2SeO2 (±7 meV/atom)

a) P-3m1, 82.2 Å³ per formula unit, energy above the lowest 0 meV/atom
   Tm: 4 O at 2.25 Å, 3 Se at 2.91 Å
   Se: 6 Tm at 2.91 Å
   O: 4 Tm at 2.25 Å
b) I4/mmm, 83.2 Å³ per formula unit, energy above the lowest 57 meV/atom
   Tm: 4 O at 2.18 Å, 4 Se at 3.23 Å
   Se: 8 Tm at 3.23 Å
   O: 4 Tm at 2.18 Å

---

# Lowest-energy products of mixtures of solids, 0 K

Tm2Se3 + Ag: no products of lower energy found
3 ZrSe2 + 4 Tb -> 4 TbSe + Zr2Se + ZrSe   -893 ± 50 kJ/mol
Cs2S + K2S: no products of lower energy found
YbBr3 + HgBr2: no products of lower energy found
TbBr3 + Ag: no products of lower energy found
CaI2 + Sn: no products of lower energy found